## Relaxed crystal structures (computed, machine-learned potential, ±0.05 eV per atom)

TbRe2Al10
Space group Cmcm (No. 63), 104 atoms in the conventional cell
Cell: a = 9.253 Å, b = 10.286 Å, c = 17.971 Å
Tb ×4 at 0.5000 0.2421 0.2500
Tb ×4 at 0.5000 0.5000 0.0000
Al ×8 at 0.3492 0.0000 0.0000
Al ×16 at 0.7833 0.8723 0.1312
Al ×8 at 0.6506 0.7387 0.2500
Al ×8 at 0.5000 0.7834 0.5732
Al ×8 at 0.5000 0.5354 0.1745
Al ×8 at 0.2500 0.2500 0.0000
Al ×8 at 0.5000 0.7504 0.0920
Al ×8 at 0.2856 0.0127 0.2500
Al ×8 at 0.5000 0.9948 0.1432
Re ×16 at 0.2521 0.1225 0.1209
Volume 213.8 Å³ per formula unit, formation energy -4.64 eV per formula unit

---

Ti2ReAl
Space group Fm-3m (No. 225), 16 atoms in the conventional cell
Cell: a = 6.266 Å
Ti ×8 at 0.7500 0.7500 0.7500
Al ×4 at 0.5000 0.0000 0.5000
Re ×4 at 0.0000 0.0000 0.5000
Volume 61.5 Å³ per formula unit, formation energy -1.58 eV per formula unit
Same arrangement of atoms: Mg2PtCd, CrCo2Bi, Zr2TcNi, Er2RhPd

---

TmRe2Al10
Space group Cmcm (No. 63), 156 atoms in the conventional cell
Cell: a = 9.256 Å, b = 10.253 Å, c = 26.786 Å
Tm ×8 at 0.5000 0.6256 0.5844
Tm ×4 at 0.5000 0.8831 0.7500
Al ×8 at 0.5000 0.9041 0.6333
Al ×8 at 0.2908 0.1111 0.7500
Al ×8 at 0.5000 0.6255 0.1450
Al ×8 at 0.5000 0.1300 0.6780
Al ×16 at 0.3492 0.1223 0.5809
Al ×8 at 0.8497 0.8871 0.7500
Al ×8 at 0.5000 0.8788 0.5219
Al ×16 at 0.7182 0.7527 0.6714
Al ×8 at 0.5000 0.5919 0.6995
Al ×16 at 0.7463 0.8712 0.5829
Al ×8 at 0.2023 0.0000 0.5000
Al ×8 at 0.5000 0.6669 0.0348
Re ×16 at 0.2521 0.0029 0.6630
Re ×8 at 0.7500 0.7500 0.5000
Volume 211.8 Å³ per formula unit, formation energy -4.56 eV per formula unit

---

VRe2Al
Space group Fm-3m (No. 225), 16 atoms in the conventional cell
Cell: a = 6.064 Å
Al ×4 at 0.0000 0.0000 0.5000
V ×4 at 0.5000 0.0000 0.5000
Re ×8 at 0.2500 0.7500 0.7500
Volume 55.7 Å³ per formula unit, formation energy -0.79 eV per formula unit
Same arrangement of atoms: ScCu2Cd, Mg2RhAu, Ti2TcNi, Hf2TcCu

---

YRe2Al10
Space group Cmcm (No. 63), 156 atoms in the conventional cell
Cell: a = 9.266 Å, b = 10.277 Å, c = 26.847 Å
Y ×8 at 0.5000 0.6255 0.5844
Y ×4 at 0.5000 0.8828 0.7500
Al ×8 at 0.5000 0.9062 0.6328
Al ×8 at 0.2875 0.1116 0.7500
Al ×8 at 0.5000 0.6260 0.1454
Al ×8 at 0.5000 0.1302 0.6785
Al ×16 at 0.3495 0.1225 0.5810
Al ×8 at 0.8497 0.8866 0.7500
Al ×8 at 0.5000 0.8791 0.5219
Al ×16 at 0.7182 0.7526 0.6710
Al ×8 at 0.5000 0.5907 0.6997
Al ×16 at 0.7471 0.8717 0.5829
Al ×8 at 0.2044 0.0000 0.5000
Al ×8 at 0.5000 0.6672 0.0346
Re ×16 at 0.2523 0.0027 0.6631
Re ×8 at 0.7500 0.7500 0.5000
Volume 213.0 Å³ per formula unit, formation energy -4.68 eV per formula unit

---

Rh2Al9
Space group P2_1/c (No. 14), 22 atoms in the conventional cell
Cell: a = 6.335 Å, b = 6.388 Å, c = 8.690 Å, β = 95.15 °
Al ×2 at 0.5000 0.5000 0.5000
Al ×4 at 0.2872 0.3944 0.9603
Al ×4 at 0.0982 0.4783 0.2301
Al ×4 at 0.1117 0.6952 0.5022
Al ×4 at 0.4049 0.7868 0.2726
Rh ×4 at 0.2362 0.3778 0.6685
Volume 175.1 Å³ per formula unit, formation energy -5.71 eV per formula unit

---

Rh3Al
Space group P6_3/mmc (No. 194), 8 atoms in the conventional cell
Cell: a = 5.384 Å, c = 4.314 Å
Al ×2 at 0.6667 0.3333 0.2500
Rh ×6 at 0.3348 0.1674 0.7500
Volume 54.1 Å³ per formula unit, formation energy -1.84 eV per formula unit
Same arrangement of atoms: SmHo3, Rb3Ca, Sc3Bi, Pd3Cd

---

Rh2Al5
Space group P6_3/mmc (No. 194), 28 atoms in the conventional cell
Cell: a = 7.881 Å, c = 7.823 Å
Al ×2 at 0.0000 0.0000 0.0000
Al ×6 at 0.4704 0.9408 0.2500
Al ×12 at 0.1927 0.3855 0.9411
Rh ×2 at 0.3333 0.6667 0.7500
Rh ×6 at 0.1296 0.2592 0.2500
Volume 105.2 Å³ per formula unit, formation energy -5.22 eV per formula unit